Relaxed crystal structures (computed, machine-learned potential, ±1.2 kcal/mol per atom)

### Sc2FeTl
Space group P4/mmm (No. 123), 4 atoms in the conventional cell
Cell: a = 4.650 Å, c = 3.629 Å
Sc ×2 at 0.0000 0.5000 0.0000; neighbours 4 Tl at 2.95 Å, 4 Fe at 2.95 Å, 6 Sc at 3.29–3.63 Å
Tl ×1 at 0.5000 0.5000 0.5000; neighbours 8 Sc at 2.95 Å, 4 Fe at 3.29 Å
Fe ×1 at 0.0000 0.0000 0.5000; neighbours 8 Sc at 2.95 Å, 4 Tl at 3.29 Å
Volume 78.5 Å³ per formula unit, formation energy -15 kcal/mol

### Ni5SbP6O24
Space group P1 (No. 1), 36 atoms in the conventional cell
Cell: a = 8.179 Å, b = 8.258 Å, c = 8.380 Å, α = 118.86 °, β = 90.87 °, γ = 118.95 °
Ni ×1 at 0.0002 0.9865 0.9922; neighbours 6 O at 1.98–2.25 Å
Ni ×1 at 0.3618 0.2809 0.6388; neighbours 6 O at 1.84–2.07 Å
Ni ×1 at 0.4993 0.9992 0.4993; neighbours 6 O at 2.04–2.14 Å
Ni ×1 at 0.1470 0.7211 0.8605; neighbours 6 O at 1.84–2.05 Å
Ni ×1 at 0.6392 0.7209 0.3631; neighbours 6 O at 1.84–2.09 Å
Sb ×1 at 0.8571 0.2824 0.1394; neighbours 6 O at 1.88–1.98 Å
P ×1 at 0.7480 0.5028 0.5467; neighbours 4 O at 1.49–1.55 Å
P ×1 at 0.0388 0.8022 0.2552; neighbours 4 O at 1.50–1.55 Å
P ×1 at 0.4478 0.2061 0.9518; neighbours 4 O at 1.48–1.55 Å
P ×1 at 0.5363 0.7848 0.0432; neighbours 4 O at 1.48–1.61 Å
P ×1 at 0.9660 0.2183 0.7469; neighbours 4 O at 1.50–1.61 Å
P ×1 at 0.2574 0.4995 0.4618; neighbours 4 O at 1.48–1.59 Å
O ×1 at 0.8767 0.8264 0.3175; neighbours 1 P at 1.50 Å, 1 Ni at 1.84 Å
O ×1 at 0.4868 0.4179 0.1164; neighbours 1 P at 1.48 Å, 1 Ni at 2.00 Å
O ×1 at 0.6966 0.6377 0.5152; neighbours 1 P at 1.49 Å, 1 Ni at 1.86 Å
O ×1 at 0.9119 0.6728 0.7439; neighbours 1 P at 1.54 Å, 2 Ni at 1.91–2.12 Å
O ×1 at 0.8101 0.3752 0.3831; neighbours 1 P at 1.55 Å, 1 Sb at 1.92 Å
O ×1 at 0.5799 0.3086 0.5509; neighbours 1 P at 1.54 Å, 2 Ni at 1.89–2.11 Å
O ×1 at 0.0600 0.8427 0.0952; neighbours 1 P at 1.52 Å, 2 Ni at 1.98–2.05 Å
O ×1 at 0.2367 0.9530 0.4134; neighbours 1 P at 1.52 Å, 2 Ni at 2.04–2.07 Å
O ×1 at 0.3881 0.8360 0.0164; neighbours 1 P at 1.51 Å, 1 Ni at 1.85 Å
O ×1 at 0.4483 0.1804 0.7563; neighbours 1 P at 1.55 Å, 2 Ni at 1.87–2.14 Å
O ×1 at 0.7504 0.9782 0.0722; neighbours 1 P at 1.61 Å, 1 Sb at 1.97 Å, 1 Ni at 2.14 Å
O ×1 at 0.0145 0.4495 0.8326; neighbours 1 P at 1.50 Å, 1 Ni at 1.84 Å
O ×1 at 0.9874 0.5642 0.1758; neighbours 1 P at 1.55 Å, 1 Sb at 1.88 Å
O ×1 at 0.2459 0.0132 0.9231; neighbours 1 P at 1.55 Å, 2 Ni at 1.90–2.04 Å
O ×1 at 0.5489 0.8202 0.2435; neighbours 1 P at 1.55 Å, 2 Ni at 1.89–2.12 Å
O ×1 at 0.6074 0.1631 0.9791; neighbours 1 P at 1.55 Å, 1 Sb at 1.91 Å
O ×1 at 0.7636 0.0512 0.5919; neighbours 1 P at 1.52 Å, 2 Ni at 2.05–2.09 Å
O ×1 at 0.9405 0.1674 0.9112; neighbours 1 P at 1.61 Å, 1 Sb at 1.98 Å, 1 Ni at 2.15 Å
O ×1 at 0.4246 0.6893 0.4496; neighbours 1 P at 1.56 Å, 2 Ni at 1.86–2.13 Å
O ×1 at 0.1834 0.6112 0.6080; neighbours 1 P at 1.48 Å, 1 Ni at 1.95 Å
O ×1 at 0.0969 0.3231 0.2523; neighbours 1 P at 1.59 Å, 1 Sb at 1.96 Å, 1 Ni at 2.25 Å
O ×1 at 0.3078 0.3555 0.4801; neighbours 1 P at 1.50 Å, 1 Ni at 1.84 Å
O ×1 at 0.5115 0.5787 0.8843; neighbours 1 P at 1.48 Å, 1 Ni at 1.98 Å
O ×1 at 0.1234 0.1801 0.6894; neighbours 1 P at 1.50 Å, 1 Ni at 1.86 Å
Volume 410.2 Å³ per formula unit, formation energy -1572 kcal/mol

### H2SbSO3F7
Space group P2_1/c (No. 14), 56 atoms in the conventional cell
Cell: a = 6.611 Å, b = 13.267 Å, c = 10.199 Å, β = 127.90 °
Sb ×4 at 0.9872 0.0234 0.2385; neighbours 6 F at 1.85–1.92 Å
H ×4 at 0.7756 0.8435 0.9759; neighbours 1 O at 1.02 Å
H ×4 at 0.4607 0.5778 0.7746; neighbours 1 O at 1.01 Å
S ×4 at 0.4920 0.7350 0.8135; neighbours 3 O at 1.40–1.49 Å, 1 F at 1.51 Å
O ×4 at 0.7170 0.8001 0.8757; neighbours 1 H at 1.02 Å, 1 S at 1.48 Å
O ×4 at 0.5684 0.6365 0.7858; neighbours 1 H at 1.01 Å, 1 S at 1.49 Å
O ×4 at 0.3874 0.7348 0.8977; neighbours 1 S at 1.40 Å
F ×4 at 0.8824 0.8941 0.1310; neighbours 1 Sb at 1.92 Å
F ×4 at 0.3089 0.0026 0.2806; neighbours 1 Sb at 1.91 Å
F ×4 at 0.1051 0.1479 0.3455; neighbours 1 Sb at 1.87 Å
F ×4 at 0.1185 0.9563 0.4353; neighbours 1 Sb at 1.85 Å
F ×4 at 0.6659 0.0416 0.1880; neighbours 1 Sb at 1.87 Å
F ×4 at 0.8692 0.0799 0.0351; neighbours 1 Sb at 1.87 Å
F ×4 at 0.2980 0.7742 0.6388; neighbours 1 S at 1.51 Å
Volume 176.5 Å³ per formula unit, formation energy -608 kcal/mol

### SmNi2
Space group Fd-3m (No. 227), 24 atoms in the conventional cell, origin choice 2
Cell: a = 7.201 Å
Sm ×8 at 0.1250 0.6250 0.1250; neighbours 12 Ni at 2.99 Å, 4 Sm at 3.12 Å
Ni ×16 at 0.2500 0.0000 0.2500; neighbours 6 Ni at 2.55 Å, 6 Sm at 2.99 Å
Volume 46.7 Å³ per formula unit, formation energy -27 kcal/mol
Same arrangement of atoms: PuCo2, Mg2Er, NdFe2, YRh2

Relaxed crystal structures (±0.05 eV per atom)

Na6Y3NbSi2P4O24
Space group P1 (No. 1), 120 atoms in the conventional cell
Cell: a = 9.063 Å, b = 9.102 Å, c = 22.705 Å, α = 89.35 °, β = 89.64 °, γ = 60.33 °
Na: neighbours 5 to 9 O at 2.24–3.04 Å
Y: neighbours 6 to 7 O at 2.14–2.63 Å
Nb: neighbours 6 O at 1.84–2.11 Å
Si: neighbours 4 O at 1.58–1.71 Å
P: neighbours 4 O at 1.50–1.57 Å
O: neighbours 0 to 1 Si at 1.58–1.71 Å, 0 to 2 Y at 2.14–2.63 Å, 0 to 3 Na at 2.24–3.04 Å, 0 to 1 P at 1.50–1.57 Å, 0 to 1 Nb at 1.84–2.11 Å
Volume 542.4 Å³ per formula unit, formation energy -119.08 eV per formula unit

CoMoH24N6ClO7
Space group Pnma (No. 62), 160 atoms in the conventional cell
Cell: a = 18.497 Å, b = 8.699 Å, c = 8.259 Å
Co ×4; neighbours 6 N at 1.96 Å
Mo ×4; neighbours 4 O at 1.76–1.78 Å
H ×8; neighbours 1 N at 1.02 Å
H ×8; neighbours 1 N at 1.02 Å
H ×8; neighbours 1 N at 1.02 Å
H ×4; neighbours 1 N at 1.02 Å
H ×8; neighbours 1 N at 1.02 Å
H ×4; neighbours 1 N at 1.02 Å
H ×8; neighbours 1 N at 1.02 Å
H ×8; neighbours 1 N at 1.02 Å
H ×8; neighbours 1 N at 1.02 Å
H ×8; neighbours 1 N at 1.02 Å
H ×4; neighbours 1 O at 0.98 Å
H ×4; neighbours 1 O at 0.97 Å
H ×8; neighbours 1 O at 0.97 Å
H ×8; neighbours 1 O at 0.97 Å
N ×8; neighbours 3 H at 1.02 Å, 1 Co at 1.96 Å
N ×4; neighbours 3 H at 1.02 Å, 1 Co at 1.97 Å
N ×4; neighbours 3 H at 1.02 Å, 1 Co at 1.96 Å
N ×8; neighbours 3 H at 1.02 Å, 1 Co at 1.96 Å
Cl ×4
O ×8; neighbours 1 Mo at 1.76 Å
O ×4; neighbours 1 Mo at 1.78 Å
O ×4; neighbours 1 Mo at 1.76 Å
O ×4; neighbours 2 H at 0.97 Å
O ×8; neighbours 2 H at 0.97 Å
Volume 332.2 Å³ per formula unit, formation energy -31.90 eV per formula unit

AlAs
Space group F-43m (No. 216), 8 atoms in the conventional cell
Cell: a = 5.651 Å
Al ×4; neighbours 4 As at 2.45 Å
As ×4; neighbours 4 Al at 2.45 Å
Volume 45.1 Å³ per formula unit, formation energy -1.29 eV per formula unit
Same arrangement of atoms: GdO, CoN, AuN, BSb

KNa2Ga3Si3O12
Space group P2_1/c (No. 14), 84 atoms in the conventional cell
Cell: a = 8.722 Å, b = 8.237 Å, c = 17.564 Å, β = 119.68 °
K ×4; neighbours 12 O at 2.68–3.30 Å
Na ×4; neighbours 6 O at 2.33–2.85 Å
Na ×4; neighbours 6 O at 2.37–2.91 Å
Ga ×4; neighbours 4 O at 1.83 Å
Ga ×4; neighbours 4 O at 1.82 Å
Ga ×4; neighbours 4 O at 1.82 Å
Si ×4; neighbours 4 O at 1.62 Å
Si ×4; neighbours 4 O at 1.62 Å
Si ×4; neighbours 4 O at 1.62 Å
O ×4; neighbours 1 Si at 1.62 Å, 1 Ga at 1.83 Å, 2 K at 2.72–2.85 Å
O ×4; neighbours 1 Si at 1.63 Å, 1 Ga at 1.82 Å, 1 Na at 2.37 Å, 1 K at 3.14 Å
O ×4; neighbours 1 Si at 1.63 Å, 1 Ga at 1.83 Å, 1 Na at 2.33 Å, 1 K at 3.29 Å
O ×4; neighbours 1 Si at 1.63 Å, 1 Ga at 1.82 Å, 1 Na at 2.34 Å, 1 K at 3.01 Å
O ×4; neighbours 1 Si at 1.62 Å, 1 Ga at 1.82 Å, 2 Na at 2.46–2.85 Å
O ×4; neighbours 1 Si at 1.63 Å, 1 Ga at 1.83 Å, 1 Na at 2.42 Å, 1 K at 3.12 Å
O ×4; neighbours 1 Si at 1.63 Å, 1 Ga at 1.83 Å, 1 Na at 2.58 Å, 1 K at 3.29 Å
O ×4; neighbours 1 Si at 1.62 Å, 1 Ga at 1.83 Å, 2 K at 2.70–2.86 Å
O ×4; neighbours 1 Si at 1.63 Å, 1 Ga at 1.83 Å, 2 Na at 2.48–2.75 Å
O ×4; neighbours 1 Si at 1.63 Å, 1 Ga at 1.83 Å, 1 Na at 2.38 Å, 1 K at 3.30 Å
O ×4; neighbours 1 Si at 1.63 Å, 1 Ga at 1.83 Å, 2 Na at 2.34–2.91 Å
O ×4; neighbours 1 Si at 1.62 Å, 1 Ga at 1.83 Å, 2 K at 2.68–2.86 Å
Volume 274.1 Å³ per formula unit, formation energy -56.84 eV per formula unit

Ba9In4H
Space group I4/m (No. 87), 28 atoms in the conventional cell
Cell: a = 13.858 Å, c = 5.875 Å
Ba ×2; neighbours 2 H at 2.94 Å, 4 In at 3.57 Å, 8 Ba at 4.16 Å
Ba ×8; neighbours 1 H at 2.94 Å, 5 In at 3.64–4.17 Å, 8 Ba at 3.94–4.30 Å
Ba ×8; neighbours 4 In at 3.50–4.15 Å, 9 Ba at 3.94–4.74 Å
In ×8; neighbours 10 Ba at 3.50–4.17 Å
H ×2; neighbours 6 Ba at 2.94 Å
Volume 564.2 Å³ per formula unit, formation energy -5.38 eV per formula unit

Cs2SrV4O12
Space group P4/mmm (No. 123), 19 atoms in the conventional cell
Cell: a = 7.908 Å, c = 5.552 Å
Cs ×2; neighbours 12 O at 3.20–3.34 Å
Sr ×1; neighbours 8 O at 2.58 Å
V ×4; neighbours 4 O at 1.64–1.80 Å
O ×8; neighbours 1 V at 1.64 Å, 1 Sr at 2.58 Å, 2 Cs at 3.20 Å
O ×4; neighbours 2 V at 1.80 Å, 2 Cs at 3.34 Å
Volume 347.1 Å³ per formula unit, formation energy -49.34 eV per formula unit